## Relaxed crystal structures (calculated, ±5 kJ/mol per atom)

### K4P3
Space group Cmcm (No. 63), 28 atoms in the conventional cell
Cell: a = 4.960 Å, b = 11.184 Å, c = 14.685 Å
K ×8 at 0.5000 0.3059 0.6100; neighbours 6 P at 3.30–3.54 Å, 11 K at 3.67–4.96 Å
K ×4 at 0.5000 0.0166 0.7500; neighbours 7 P at 3.28–3.39 Å, 10 K at 3.68–4.96 Å
K ×4 at 0.0000 0.5000 0.5000; neighbours 4 P at 3.31 Å, 10 K at 3.67–4.96 Å
P ×8 at 0.5000 0.3879 0.1229; neighbours 1 P at 2.18 Å, 8 K at 3.28–3.54 Å
P ×4 at 0.0000 0.2136 0.7500; neighbours 2 P at 2.18 Å, 7 K at 3.32–3.39 Å
Volume 203.7 Å³ per formula unit, formation energy -301 kJ/mol

### K4PdP2S8
Space group P-1 (No. 2), 15 atoms in the conventional cell
Cell: a = 6.321 Å, b = 6.816 Å, c = 8.938 Å, α = 88.19 °, β = 82.52 °, γ = 85.07 °
K ×2 at 0.2932 0.3386 0.1437; neighbours 8 S at 3.21–3.83 Å
K ×2 at 0.7506 0.2158 0.4713; neighbours 7 S at 3.07–3.58 Å
P ×2 at 0.8260 0.7294 0.2610; neighbours 4 S at 2.01–2.08 Å
Pd ×1 at 0.0000 0.0000 0.0000; neighbours 4 S at 2.34 Å
S ×2 at 0.6712 0.9564 0.1463; neighbours 1 P at 2.07 Å, 1 Pd at 2.34 Å, 3 K at 3.30–3.56 Å
S ×2 at 0.7792 0.4679 0.1792; neighbours 1 P at 2.01 Å, 4 K at 3.07–3.32 Å
S ×2 at 0.1353 0.8079 0.1928; neighbours 1 P at 2.08 Å, 1 Pd at 2.34 Å, 3 K at 3.17–3.83 Å
S ×2 at 0.7549 0.7400 0.4872; neighbours 1 P at 2.02 Å, 5 K at 3.16–3.58 Å
Volume 380.3 Å³ per formula unit, formation energy -1432 kJ/mol